Crystal structure (calculated, ±0.03 eV per atom)

### Mg3Si4O12
Space group P-1 (No. 2), 19 atoms in the conventional cell
Cell: a = 5.160 Å, b = 5.370 Å, c = 9.467 Å, α = 81.71 °, β = 86.42 °, γ = 61.36 °
Mg ×2 at 0.3133 0.8735 0.9999; neighbours 6 O at 1.93–2.16 Å
Mg ×1 at 0.0000 0.5000 0.0000; neighbours 6 O at 2.07–2.20 Å
Si ×2 at 0.6794 0.9058 0.7047; neighbours 4 O at 1.61 Å
Si ×2 at 0.9922 0.7514 0.2951; neighbours 4 O at 1.61–1.63 Å
O ×2 at 0.4062 0.5176 0.9322; neighbours 3 Mg at 1.93–2.20 Å
O ×2 at 0.8634 0.5908 0.6526; neighbours 2 Si at 1.63 Å
O ×2 at 0.6852 0.8626 0.8785; neighbours 1 Si at 1.63 Å, 3 Mg at 1.95–2.15 Å
O ×2 at 0.9839 0.7990 0.1213; neighbours 1 Si at 1.63 Å, 3 Mg at 1.95–2.16 Å
O ×2 at 0.6581 0.9255 0.3521; neighbours 2 Si at 1.61 Å
O ×2 at 0.8249 0.1094 0.6477; neighbours 2 Si at 1.61 Å
Volume 227.8 Å³ per formula unit, formation energy -56.22 eV per formula unit